Relaxed crystal structures (computed, from a machine-learned potential, ±1.2 kcal/mol per atom)

YbNdAu2
Space group Fm-3m (No. 225), 16 atoms in the conventional cell
Cell: a = 7.213 Å
Yb ×4 at 0.0000 0.5000 0.5000; neighbours 8 Au at 3.12 Å, 6 Nd at 3.61 Å
Nd ×4 at 0.0000 0.0000 0.5000; neighbours 8 Au at 3.12 Å, 6 Yb at 3.61 Å
Au ×8 at 0.2500 0.2500 0.7500; neighbours 4 Nd at 3.12 Å, 4 Yb at 3.12 Å
Volume 93.8 Å³ per formula unit, formation energy -72 kcal/mol
Same arrangement of atoms: Be2OsZn, PrEuAg2, BaCaHg2, CaGdZn2

---

PrAsSe
Space group P2_1/m (No. 11), 6 atoms in the conventional cell
Cell: a = 4.057 Å, b = 3.971 Å, c = 8.841 Å, β = 91.00 °
Pr ×2 at 0.2375 0.7500 0.7808; neighbours 5 Se at 2.94–3.06 Å, 4 As at 3.11–3.24 Å
As ×2 at 0.7015 0.7500 0.5046; neighbours 2 As at 2.57 Å, 4 Pr at 3.11–3.24 Å
Se ×2 at 0.2563 0.7500 0.1273; neighbours 5 Pr at 2.94–3.06 Å
Volume 71.2 Å³ per formula unit, formation energy -119 kcal/mol

---

MnCo2Ge
Space group Fm-3m (No. 225), 16 atoms in the conventional cell
Cell: a = 5.728 Å
Mn ×4 at 0.0000 0.5000 0.0000; neighbours 8 Co at 2.48 Å, 6 Ge at 2.86 Å
Co ×8 at 0.2500 0.7500 0.2500; neighbours 4 Ge at 2.48 Å, 4 Mn at 2.48 Å, 6 Co at 2.86 Å
Ge ×4 at 0.5000 0.5000 0.0000; neighbours 8 Co at 2.48 Å, 6 Mn at 2.86 Å
Volume 47.0 Å³ per formula unit, formation energy -28 kcal/mol
Same arrangement of atoms: YbAg2Sn, NbCo2Al, Er2OsCd, MnFe2Al